## Relaxed crystal structures (calculated, ±0.03 eV/atom)

### K5AuI2O2
Space group Pbam (No. 55), 20 atoms in the conventional cell
Cell: a = 7.142 Å, b = 13.932 Å, c = 5.455 Å
K ×4 at 0.8298 0.6014 0.0000; neighbours 2 O at 2.73 Å, 4 I at 3.50–3.74 Å
K ×4 at 0.0967 0.7392 0.5000; neighbours 2 O at 2.62–2.69 Å, 4 I at 3.51–3.64 Å
K ×2 at 0.0000 0.0000 0.5000; neighbours 2 O at 2.74 Å, 4 I at 3.57 Å
Au ×2 at 0.0000 0.5000 0.5000; neighbours 2 O at 2.02 Å
I ×4 at 0.1531 0.1452 0.0000; neighbours 10 K at 3.50–3.74 Å
O ×4 at 0.1833 0.3895 0.5000; neighbours 1 Au at 2.02 Å, 5 K at 2.62–2.74 Å
Volume 271.4 Å³ per formula unit, formation energy -1.402 eV/atom

---

### K2YAuI6
Space group Fm-3m (No. 225), 40 atoms in the conventional cell
Cell: a = 11.820 Å
K ×8 at 0.7500 0.7500 0.2500; neighbours 12 I at 4.18 Å
Y ×4 at 0.0000 0.5000 0.0000; neighbours 6 I at 2.97 Å
Au ×4 at 0.0000 0.0000 0.0000; neighbours 6 I at 2.94 Å
I ×24 at 0.7516 0.5000 0.5000; neighbours 1 Au at 2.94 Å, 1 Y at 2.97 Å, 4 K at 4.18 Å
Volume 412.9 Å³ per formula unit, formation energy -1.175 eV/atom
Same arrangement of atoms: Ba2TbSnO6, Cs2SmAuCl6, Sr2GaSbO6, Ba2ZnPuO6

---

### La12Au3I13
Space group R32 (No. 155), 84 atoms in the conventional cell
Cell: a = 17.853 Å, c = 10.907 Å
La ×18 at 0.7460 0.5001 0.9864; neighbours 5 I at 3.07–3.32 Å
La ×9 at 0.7369 0.7369 0.0000; neighbours 4 I at 3.32 Å
La ×9 at 0.5156 0.5156 0.0000; neighbours 4 I at 3.32–3.37 Å
Au ×9 at 0.5828 0.6667 0.1667
I ×18 at 0.4954 0.7522 0.5140; neighbours 4 La at 3.30–3.33 Å
I ×9 at 0.6667 0.8451 0.8333; neighbours 4 La at 3.25–3.32 Å
I ×9 at 0.7370 0.0000 0.5000; neighbours 4 La at 3.29–3.37 Å
I ×3 at 0.3333 0.6667 0.1667; neighbours 6 La at 3.07 Å
Volume 1003.6 Å³ per formula unit, formation energy -1.295 eV/atom

---

### Au3N3I8
Space group P1 (No. 1), 28 atoms in the conventional cell
Cell: a = 6.988 Å, b = 8.607 Å, c = 16.828 Å, α = 88.52 °, β = 86.36 °, γ = 73.32 °
Au ×1 at 0.9999 0.9999 0.0001; neighbours 4 I at 2.67–2.73 Å
Au ×1 at 0.4995 0.4997 0.5001; neighbours 4 I at 2.60–2.63 Å
Au ×1 at 0.1458 0.2756 0.1791; neighbours 3 I at 2.61–2.68 Å
Au ×1 at 0.8544 0.7250 0.8207; neighbours 3 I at 2.61–2.68 Å
Au ×1 at 0.3135 0.2674 0.3121; neighbours 3 I at 2.59–2.70 Å
Au ×1 at 0.6865 0.7330 0.6878; neighbours 3 I at 2.59–2.70 Å
I ×1 at 0.0871 0.5889 0.1798; neighbours 1 Au at 2.61 Å
I ×1 at 0.9151 0.4115 0.8195; neighbours 1 Au at 2.61 Å
I ×1 at 0.9592 0.3055 0.3798; neighbours 1 Au at 2.59 Å
I ×1 at 0.0403 0.6964 0.6199; neighbours 1 Au at 2.59 Å
I ×1 at 0.6509 0.2319 0.2269; neighbours 1 Au at 2.62 Å, 1 I at 3.21 Å
I ×1 at 0.3497 0.7674 0.7733; neighbours 1 Au at 2.62 Å, 1 I at 3.22 Å
I ×1 at 0.2171 0.9600 0.1919; neighbours 1 Au at 2.62 Å
I ×1 at 0.7827 0.0408 0.8084; neighbours 1 Au at 2.62 Å
I ×1 at 0.9978 0.3012 0.0350; neighbours 2 Au at 2.67 Å
I ×1 at 0.0020 0.6987 0.9649; neighbours 2 Au at 2.67 Å
I ×1 at 0.4751 0.2193 0.4557; neighbours 2 Au at 2.60–2.70 Å
I ×1 at 0.5247 0.7800 0.5442; neighbours 2 Au at 2.60–2.70 Å
I ×1 at 0.3804 0.6465 0.3654; neighbours 1 Au at 2.63 Å
I ×1 at 0.6183 0.3529 0.6348; neighbours 1 Au at 2.63 Å
I ×1 at 0.6164 0.0624 0.0627; neighbours 1 Au at 2.73 Å, 2 I at 3.13–3.21 Å
I ×1 at 0.3837 0.9370 0.9377; neighbours 1 Au at 2.73 Å, 2 I at 3.13–3.22 Å
N ×1 at 0.8600 0.8652 0.3883; neighbours 1 N at 1.10 Å
N ×1 at 0.1385 0.1341 0.6109; neighbours 1 N at 1.10 Å
N ×1 at 0.5751 0.6248 0.0989
N ×1 at 0.4277 0.3761 0.9026
N ×1 at 0.7920 0.8478 0.3334; neighbours 1 N at 1.10 Å
N ×1 at 0.2066 0.1509 0.6660; neighbours 1 N at 1.10 Å
Volume 483.8 Å³ per formula unit, formation energy 0.432 eV/atom

---

### NaAuI4O12
Space group P1 (No. 1), 18 atoms in the conventional cell
Cell: a = 5.451 Å, b = 6.951 Å, c = 8.158 Å, α = 105.94 °, β = 95.53 °, γ = 110.27 °
Na ×1 at 0.6865 0.1125 0.1805; neighbours 8 O at 2.48–2.93 Å
Au ×1 at 0.9144 0.1212 0.6402; neighbours 4 O at 1.97 Å
I ×1 at 0.3263 0.4649 0.0242; neighbours 3 O at 1.80–1.87 Å
I ×1 at 0.0184 0.8180 0.8690; neighbours 3 O at 1.79–1.90 Å
I ×1 at 0.0185 0.7525 0.3370; neighbours 3 O at 1.79–1.89 Å
I ×1 at 0.3991 0.4247 0.5082; neighbours 3 O at 1.79–1.88 Å
O ×1 at 0.3372 0.7358 0.0592; neighbours 1 I at 1.80 Å, 1 Na at 2.49 Å
O ×1 at 0.1740 0.4220 0.2051; neighbours 1 I at 1.81 Å, 1 Na at 2.73 Å
O ×1 at 0.9948 0.3456 0.8689; neighbours 1 I at 1.87 Å, 1 Au at 1.97 Å
O ×1 at 0.8663 0.8345 0.0545; neighbours 1 I at 1.79 Å, 1 Na at 2.48 Å
O ×1 at 0.2959 0.0772 0.9414; neighbours 1 I at 1.80 Å, 1 Na at 2.64 Å
O ×1 at 0.7715 0.8922 0.7459; neighbours 1 I at 1.90 Å, 1 Au at 1.98 Å
O ×1 at 0.8007 0.9085 0.4036; neighbours 1 I at 1.89 Å, 1 Au at 1.97 Å, 1 Na at 2.74 Å
O ×1 at 0.7255 0.5019 0.2660; neighbours 1 I at 1.81 Å, 1 Na at 2.53 Å
O ×1 at 0.1625 0.7684 0.5493; neighbours 1 I at 1.79 Å
O ×1 at 0.0388 0.3446 0.5265; neighbours 1 I at 1.88 Å, 1 Au at 1.98 Å, 1 Na at 2.93 Å
O ×1 at 0.5391 0.4530 0.7271; neighbours 1 I at 1.80 Å
O ×1 at 0.3950 0.1629 0.3956; neighbours 1 I at 1.79 Å, 1 Na at 2.51 Å
Volume 272.5 Å³ per formula unit, formation energy -0.453 eV/atom

---

### RbAuI4O12
Space group C2 (No. 5), 36 atoms in the conventional cell
Cell: a = 13.441 Å, b = 5.410 Å, c = 8.366 Å, β = 109.01 °
Rb ×2 at 0.0000 0.0547 0.5000; neighbours 12 O at 2.83–3.41 Å
Au ×2 at 0.5000 0.7139 0.0000; neighbours 4 O at 1.97 Å
I ×4 at 0.8229 0.4801 0.6682; neighbours 3 O at 1.79–1.88 Å
I ×4 at 0.6549 0.0256 0.8454; neighbours 3 O at 1.79–1.89 Å
O ×4 at 0.8994 0.1963 0.7681; neighbours 1 I at 1.88 Å, 1 Au at 1.97 Å, 1 Rb at 3.07 Å
O ×4 at 0.7026 0.3942 0.7013; neighbours 1 I at 1.79 Å, 1 Rb at 2.83 Å
O ×4 at 0.7995 0.3577 0.4593; neighbours 1 I at 1.80 Å, 1 Rb at 3.08 Å
O ×4 at 0.5290 0.0930 0.6948; neighbours 1 I at 1.79 Å, 2 Rb at 2.94–3.30 Å
O ×4 at 0.6472 0.1947 0.0260; neighbours 1 I at 1.80 Å
O ×4 at 0.6205 0.7118 0.9122; neighbours 1 I at 1.89 Å, 1 Au at 1.98 Å, 1 Rb at 3.41 Å
Volume 287.6 Å³ per formula unit, formation energy -0.479 eV/atom

---

### Rb3Au3I8
Space group C2/c (No. 15), 56 atoms in the conventional cell
Cell: a = 13.120 Å, b = 8.223 Å, c = 20.083 Å, β = 100.01 °
Rb ×8 at 0.3089 0.0040 0.9150; neighbours 10 I at 3.62–4.41 Å
Rb ×4 at 0.5000 0.5341 0.7500; neighbours 8 I at 3.55–4.23 Å
Au ×4 at 0.0000 0.0000 0.5000; neighbours 4 I at 2.64 Å
Au ×8 at 0.3959 0.0042 0.6986; neighbours 2 I at 2.57 Å
I ×8 at 0.4706 0.2188 0.6273; neighbours 1 Au at 2.57 Å, 3 Rb at 3.55–4.31 Å
I ×8 at 0.7132 0.7984 0.7480; neighbours 1 Au at 2.57 Å, 4 Rb at 3.55–4.23 Å
I ×8 at 0.1902 0.0379 0.5664; neighbours 1 Au at 2.64 Å, 3 Rb at 3.67–4.41 Å
I ×8 at 0.5617 0.7361 0.9268; neighbours 1 Au at 2.65 Å, 4 Rb at 3.81–3.96 Å
Volume 533.4 Å³ per formula unit, formation energy -0.755 eV/atom

---

### Rb2ScAuI6
Space group Fm-3m (No. 225), 40 atoms in the conventional cell
Cell: a = 11.589 Å
Rb ×8 at 0.2500 0.7500 0.2500; neighbours 12 I at 4.10 Å
Sc ×4 at 0.0000 0.5000 0.5000; neighbours 6 I at 2.86 Å
Au ×4 at 0.5000 0.5000 0.5000; neighbours 6 I at 2.94 Å
I ×24 at 0.2466 0.5000 0.5000; neighbours 1 Sc at 2.86 Å, 1 Au at 2.94 Å, 4 Rb at 4.10 Å
Volume 389.1 Å³ per formula unit, formation energy -1.160 eV/atom
Same arrangement of atoms: Sr2LuTaO6, K2CuPrBr6, MgPb2TeO6, Cs2GdAuCl6